Polymorphs of TlInSe2 (calculated, ±3 kJ/mol)

1) I4/mcm, 106.9 Å³ per formula unit, relative energy 133.2 kJ/mol; a = 7.872 Å, c = 6.903 Å
   Tl (0.500, 0.000, 0.250): 4 Se at 2.67 Å
   In (0.500, 0.500, 0.750): 8 Se at 3.36 Å
   Se (0.183, 0.317, 0.500): 2 Tl at 2.67 Å, 4 In at 3.36 Å

2) I4/mcm, 108.1 Å³ per formula unit, relative energy 0.0 kJ/mol; a = 7.973 Å, c = 6.806 Å
   Tl (0.500, 0.500, 0.250): 8 Se at 3.40 Å
   In (0.500, 0.000, 0.250): 4 Se at 2.60 Å
   Se (0.325, 0.175, 0.500): 2 In at 2.60 Å, 4 Tl at 3.40 Å

Polymorphs of TlMgNbBr4O (±1.2 kcal/mol)

A) Cm, 196.9 Å³ per formula unit, relative energy 19.0 kcal/mol
   Mg: 5 Br at 2.56–2.67 Å
   Nb: 2 O at 1.93 Å, 4 Br at 2.63–2.97 Å
   Tl: 1 O at 2.94 Å, 6 Br at 2.97–3.63 Å
   Br: 1 Mg at 2.56 Å, 1 Nb at 2.63 Å, 2 Tl at 3.37 Å
   Br: 2 Mg at 2.63 Å, 1 Nb at 2.84 Å
   Br: 2 Mg at 2.67 Å, 1 Nb at 2.97 Å, 2 Tl at 3.63 Å
   Br: 1 Nb at 2.68 Å, 2 Tl at 2.97 Å
   O: 2 Nb at 1.93 Å, 1 Tl at 2.94 Å

B) Cm, 204.1 Å³ per formula unit, relative energy 0.0 kcal/mol
   Mg: 1 O at 2.04 Å, 5 Br at 2.56–2.69 Å
   Nb: 2 O at 1.99 Å, 4 Br at 2.60–2.84 Å
   Tl: 8 Br at 3.15–3.70 Å
   Br: 2 Mg at 2.68 Å, 1 Nb at 2.84 Å, 2 Tl at 3.70 Å
   Br: 1 Mg at 2.56 Å, 1 Nb at 2.64 Å, 2 Tl at 3.34 Å
   Br: 1 Nb at 2.60 Å, 2 Tl at 3.15 Å
   Br: 2 Mg at 2.69 Å, 1 Nb at 2.79 Å, 2 Tl at 3.53 Å
   O: 2 Nb at 1.99 Å, 1 Mg at 2.04 Å

C) P1, 213.7 Å³ per formula unit, relative energy 16.3 kcal/mol
   Mg: 4 Br at 2.47–2.55 Å
   Nb: 2 O at 1.89–2.01 Å, 4 Br at 2.64–2.80 Å
   Tl: 8 Br at 3.12–3.69 Å
   Br: 1 Nb at 2.64 Å, 2 Tl at 3.12 Å
   Br: 1 Mg at 2.49 Å, 1 Nb at 2.70 Å, 2 Tl at 3.31 Å
   Br: 1 Mg at 2.47 Å, 1 Nb at 2.80 Å, 2 Tl at 3.53 Å
   Br: 2 Mg at 2.55 Å, 1 Nb at 2.79 Å, 2 Tl at 3.68 Å
   O: 2 Nb at 1.89–2.01 Å